# Relaxed crystal structures (calculated, ±0.05 eV per atom)

### BaCuSb
Space group P6_3/mmc (No. 194), 6 atoms in the conventional cell
Cell: a = 4.590 Å, c = 9.329 Å
Ba ×2 at 0.0000 0.0000 0.5000; neighbours 6 Sb at 3.53 Å, 6 Cu at 3.53 Å, 8 Ba at 4.59–4.66 Å
Cu ×2 at 0.6667 0.3333 0.7500; neighbours 3 Sb at 2.65 Å, 6 Ba at 3.53 Å
Sb ×2 at 0.3333 0.6667 0.7500; neighbours 3 Cu at 2.65 Å, 6 Ba at 3.53 Å
Volume 85.1 Å³ per formula unit, formation energy −2.65 eV per formula unit

---

### AgW6CCl18
Space group P6_3/m (No. 176), 52 atoms in the conventional cell
Cell: a = 8.842 Å, c = 17.361 Å
Ag ×2 at 0.0000 0.0000 0.5000; neighbours 6 Cl at 2.77 Å
W ×12 at 0.3034 0.4778 0.3346; neighbours 1 C at 2.14 Å, 5 Cl at 2.38–2.43 Å, 2 W at 2.69 Å
C ×2 at 0.3333 0.6667 0.2500; neighbours 6 W at 2.14 Å
Cl ×6 at 0.0769 0.2686 0.2500; neighbours 2 W at 2.43 Å
Cl ×12 at 0.7809 0.0464 0.4010; neighbours 1 W at 2.43 Å, 1 Ag at 2.77 Å
Cl ×6 at 0.5768 0.0673 0.2500; neighbours 2 W at 2.43 Å
Cl ×12 at 0.1016 0.4712 0.4268; neighbours 2 W at 2.38 Å
Volume 587.7 Å³ per formula unit, formation energy −24.09 eV per formula unit

---

### K3MnC6N6
Space group P2_1/c (No. 14), 32 atoms in the conventional cell
Cell: a = 6.934 Å, b = 10.573 Å, c = 8.315 Å, β = 107.11 °
K ×2 at 0.0000 0.0000 0.5000; neighbours 6 N at 2.76–2.98 Å
K ×4 at 0.4981 0.7566 0.6235; neighbours 6 N at 2.82–3.12 Å
Mn ×2 at 0.0000 0.0000 0.0000; neighbours 6 C at 1.98 Å
C ×4 at 0.8764 0.8279 0.9667; neighbours 1 N at 1.17 Å, 1 Mn at 2.00 Å
C ×4 at 0.1899 0.9419 0.2157; neighbours 1 N at 1.17 Å, 1 Mn at 1.98 Å
C ×4 at 0.1959 0.9449 0.8812; neighbours 1 N at 1.17 Å, 1 Mn at 1.99 Å
N ×4 at 0.7991 0.7289 0.9467; neighbours 1 C at 1.17 Å, 3 K at 2.76–2.89 Å
N ×4 at 0.2975 0.9058 0.3434; neighbours 1 C at 1.17 Å, 3 K at 2.82–3.12 Å
N ×4 at 0.3082 0.9106 0.8097; neighbours 1 C at 1.17 Å, 3 K at 2.83–3.11 Å
Volume 291.3 Å³ per formula unit, formation energy −2.86 eV per formula unit